## Lowest-energy products of mixtures of solids, 0 K (computed, from a machine-learned potential)

Cs2S + Nd2S3 = 2 CsNdS2   -27 ± 4 kcal/mol
6 HfSe2 + 8 Ho = 3 Hf2Se + Ho2Se3 + 6 HoSe   -379 ± 20 kcal/mol
2 RhI3 + 3 Pb = 2 Rh + 3 PbI2   -64 ± 5 kcal/mol

* * *

BiBr3 + Sn -> BiBr + SnBr2   -17 ± 2 kcal/mol
3 MnO2 + 4 Sm -> 3 Mn + 2 Sm2O3   -489 ± 6 kcal/mol
2 As2O5 + 5 Zr -> 4 As + 5 ZrO2   -878 ± 9 kcal/mol
UF6 + 2 Sc -> U + 2 ScF3   -256 ± 4 kcal/mol
AsBr3 + MgBr2: no products of lower energy found
PmCl3 + Ag: no products of lower energy found
ScI3 + Pt: no products of lower energy found
3 Rb2O + 2 Y -> 6 Rb + Y2O3   -228 ± 5 kcal/mol
H2Se + 2 K -> H2 + K2Se   -89 ± 6 kcal/mol
3 MoO2 + 2 MnO -> Mn2Mo3O8   -19 ± 5 kcal/mol

* * *

BiCl3 + Hg2Cl2: no products of lower energy found
GdCl3 + NbCl5: no products of lower energy found
AsCl5 + 5 Cs → As + 5 CsCl   -449 ± 5 kcal/mol
PI3 + Tb → P + TbI3   -133 ± 2 kcal/mol
Np2S5 + US3: no products of lower energy found
WCl4 + BiCl3: no products of lower energy found
MoO2 + Ga2O3: no products of lower energy found
GaI3 + BaI2: no products of lower energy found

* * *

LaCl3 + Hg2Cl2: no products of lower energy found
Li2O + TcO2 → Li2TcO3   -87 ± 10 kJ/mol
LaF3 + Ce: no products of lower energy found
Na2Se + OsSe2: no products of lower energy found